# Crystal structures (calculated, from a machine-learned potential, ±3 kJ/mol per atom)

BrO2
Space group P1 (No. 1), 12 atoms in the conventional cell
Cell: a = 4.445 Å, b = 6.322 Å, c = 9.411 Å, α = 82.92 °, β = 82.52 °, γ = 74.49 °
Br ×1 at 0.2441 0.9144 0.1317; neighbours 1 O at 1.79 Å
Br ×1 at 0.1881 0.5421 0.6362; neighbours 2 O at 1.67–1.99 Å
Br ×1 at 0.6738 0.0325 0.8682; neighbours 2 O at 1.67–2.00 Å
Br ×1 at 0.8742 0.5158 0.3700; neighbours 1 O at 1.79 Å
O ×1 at 0.2400 0.5319 0.4232; neighbours 2 Br at 1.79–1.99 Å
O ×1 at 0.3308 0.0164 0.8224; neighbours 1 Br at 1.67 Å
O ×1 at 0.8299 0.5033 0.6808; neighbours 1 Br at 1.67 Å
O ×1 at 0.6241 0.9644 0.0824; neighbours 2 Br at 1.79–2.00 Å
O ×1 at 0.4065 0.0234 0.4810; neighbours 1 O at 1.21 Å
O ×1 at 0.0935 0.4683 0.9925; neighbours 1 O at 1.21 Å
O ×1 at 0.6722 0.0250 0.4943; neighbours 1 O at 1.21 Å
O ×1 at 0.8225 0.4626 0.0174; neighbours 1 O at 1.21 Å
Volume 62.9 Å³ per formula unit, formation energy 75 kJ/mol

---

BrO4
Space group P2_1 (No. 4), 20 atoms in the conventional cell
Cell: a = 6.190 Å, b = 9.304 Å, c = 6.716 Å, β = 109.86 °
Br ×2 at 0.3102 0.4548 0.8334; neighbours 2 O at 1.64–1.66 Å
Br ×2 at 0.5595 0.5530 0.5053; neighbours 2 O at 1.63 Å
O ×2 at 0.3780 0.5330 0.2648; neighbours 1 Br at 1.63 Å
O ×2 at 0.1585 0.7949 0.8754; neighbours 1 O at 1.21 Å
O ×2 at 0.9849 0.7911 0.7228; neighbours 1 O at 1.21 Å
O ×2 at 0.4563 0.6568 0.6507; neighbours 1 Br at 1.65 Å
O ×2 at 0.5519 0.8606 0.2968; neighbours 1 Br at 1.66 Å
O ×2 at 0.9168 0.6169 0.2683; neighbours 1 O at 1.21 Å
O ×2 at 0.0319 0.4583 0.7076; neighbours 1 Br at 1.64 Å
O ×2 at 0.8586 0.6241 0.0780; neighbours 1 O at 1.21 Å
Volume 90.9 Å³ per formula unit, formation energy 105 kJ/mol

---

BrO4
Space group P2_1 (No. 4), 20 atoms in the conventional cell
Cell: a = 5.403 Å, b = 12.651 Å, c = 6.172 Å, β = 96.10 °
Br ×2 at 0.2550 0.4832 0.4138; neighbours 1 O at 1.67 Å, 1 Br at 2.39 Å
Br ×2 at 0.5256 0.5107 0.1374; neighbours 1 Br at 2.39 Å
O ×2 at 0.3021 0.7225 0.4210; neighbours 1 O at 1.27 Å
O ×2 at 0.3228 0.7697 0.6030; neighbours 2 O at 1.26 Å
O ×2 at 0.3265 0.7129 0.7715; neighbours 1 O at 1.26 Å
O ×2 at 0.8652 0.7591 0.0742; neighbours 1 O at 1.21 Å
O ×2 at 0.9628 0.8449 0.0778; neighbours 1 O at 1.21 Å
O ×2 at 0.8570 0.5551 0.7472; neighbours 1 O at 1.21 Å
O ×2 at 0.1813 0.3553 0.4282; neighbours 1 Br at 1.67 Å
O ×2 at 0.8083 0.6307 0.6308; neighbours 1 O at 1.21 Å
Volume 104.9 Å³ per formula unit, formation energy 120 kJ/mol

---

BrO
Space group P1 (No. 1), 2 atoms in the conventional cell
Cell: a = 2.937 Å, b = 3.808 Å, c = 3.865 Å, α = 111.58 °, β = 90.68 °, γ = 112.22 °
Br ×1 at 0.3593 0.4669 0.4556; neighbours 1 O at 1.71 Å
O ×1 at 0.1408 0.0331 0.0443; neighbours 1 Br at 1.71 Å
Volume 36.6 Å³ per formula unit, formation energy 96 kJ/mol

---

BrO
Space group Cm (No. 8), 4 atoms in the conventional cell
Cell: a = 7.097 Å, b = 2.937 Å, c = 3.849 Å, β = 113.78 °
Br ×2 at 0.1569 0.5000 0.9801; neighbours 1 O at 1.71 Å
O ×2 at 0.9401 0.5000 0.5687; neighbours 1 Br at 1.71 Å
Volume 36.7 Å³ per formula unit, formation energy 96 kJ/mol

---

Br2O
Space group Pna2_1 (No. 33), 12 atoms in the conventional cell
Cell: a = 10.426 Å, b = 3.870 Å, c = 6.834 Å
Br ×4 at 0.9967 0.1519 0.3171; neighbours 1 O at 1.89 Å, 1 Br at 2.84 Å
Br ×4 at 0.7202 0.6154 0.4996; neighbours 1 O at 1.85 Å, 1 Br at 2.84 Å
O ×4 at 0.6495 0.8599 0.7052; neighbours 2 Br at 1.85–1.89 Å
Volume 68.9 Å³ per formula unit, formation energy 56 kJ/mol